## Reactions of Sc2S3 with sulfides of the lanthanides (computed, ±3 kcal/mol)

| element | reaction | energy per formula unit of product (kcal/mol) |
| --- | --- | --- |
| La | La2S3 + Sc2S3 -> 2 LaScS3 | -4 |
| Ce | Ce2S3 + Sc2S3 -> 2 CeScS3 | -3 |
| Pr | Pr2S3 + Sc2S3 -> 2 PrScS3 | -2 |
| Nd | Nd2S3 + Sc2S3 -> 2 NdScS3 | -2 |
| Sm | Sm2S3 + Sc2S3 -> 2 SmScS3 | -2 |
| Gd | Gd2S3 + Sc2S3 -> 2 GdScS3 | 0 |
| Tb | Tb2S3 + Sc2S3 -> 2 TbScS3 | 0 |
| Dy | Dy2S3 + Sc2S3 -> 2 DyScS3 | -2 |
| Ho | Ho2S3 + Sc2S3 -> 2 HoScS3 | -2 |
| Er | Er2S3 + Sc2S3 -> 2 ErScS3 | -1 |

## Reactions of Tl2Te with tellurides of the lanthanides (±0.5 eV)

| element | reaction | energy per formula unit of product (eV) | change in volume (%) |
| --- | --- | --- | --- |
| La | La2Te3 + 9 Tl2Te -> 2 LaTl9Te6 | -0.18 | 0.3 |
| Ce | Ce2Te3 + 9 Tl2Te -> 2 CeTl9Te6 | -0.23 | 0.0 |
| Sm | Sm2Te3 + 9 Tl2Te -> 2 SmTl9Te6 | -0.35 | -0.3 |
| Gd | Gd2Te3 + 9 Tl2Te -> 2 GdTl9Te6 | -0.37 | -0.2 |

## Reactions of Tm2O3 with oxides of group 13 (±8 kJ/mol)

element,reaction,reaction energy per formula unit formed (kJ/mol)
B,B2O3 + Tm2O3 → 2 TmBO3,-32
Al,Al2O3 + Tm2O3 → 2 TmAlO3,-22
Ga,Ga2O3 + Tm2O3 → 2 TmGaO3,-12
In,In2O3 + Tm2O3 → 2 TmInO3,16

## Reactions of Tm2O3 with oxides of the 3d metals (±1.9 kcal/mol)

element,reaction,energy per formula unit of product (kcal/mol)
Sc,Sc2O3 + Tm2O3 → 2 TmScO3,2
Cr,Cr2O3 + Tm2O3 → 2 TmCrO3,-7
Fe,Fe2O3 + Tm2O3 → 2 TmFeO3,-4

## Reactions of ZrF4 with fluorides of the lanthanides (±1.5 kcal/mol)

element,reaction,reaction energy per formula unit formed (kcal/mol),change in volume (%)
La,LaF3 + ZrF4 ⟶ LaZrF7,8,36.5
Ce,CeF3 + ZrF4 ⟶ CeZrF7,7,35.6
Pr,PrF3 + ZrF4 ⟶ PrZrF7,7,35.4
Nd,NdF3 + ZrF4 ⟶ NdZrF7,6,35.0
Sm,SmF3 + ZrF4 ⟶ SmZrF7,4,28.5
Eu,EuF3 + ZrF4 ⟶ EuZrF7,6,31.0
Tb,TbF3 + ZrF4 ⟶ TbZrF7,4,30.2
Dy,DyF3 + ZrF4 ⟶ DyZrF7,3,29.8
Ho,HoF3 + ZrF4 ⟶ HoZrF7,2,29.4
Er,ErF3 + ZrF4 ⟶ ErZrF7,2,28.9
Yb,YbF3 + ZrF4 ⟶ YbZrF7,3,28.2
Lu,LuF3 + ZrF4 ⟶ LuZrF7,0,30.2

## Reactions of CoO with oxides of group 13 (±0.12 eV)

element: B, Al, Ga
reaction: B2O3 + CoO → CoB2O4, Al2O3 + CoO → CoAl2O4, Ga2O3 + CoO → CoGa2O4
energy per formula unit of product (eV): −0.40, −0.39, −0.37
change in volume (%): −10.0, 0.1, −4.8